DyNiGa polymorphs (computed, machine-learned potential, ±1.9 kJ/mol)

A) Pnma, 52.8 Å³ per formula unit, relative energy 0.0 kJ/mol
   Dy: 6 Ni at 2.81–3.38 Å, 6 Ga at 2.98–3.11 Å, 6 Dy at 3.49–4.25 Å
   Ga: 4 Ni at 2.50–2.61 Å, 6 Dy at 2.98–3.11 Å
   Ni: 4 Ga at 2.50–2.61 Å, 6 Dy at 2.81–3.38 Å

B) C2/m, 53.4 Å³ per formula unit, relative energy 12.7 kJ/mol
   Dy: 6 Ni at 2.83–3.46 Å, 6 Ga at 3.00–3.14 Å, 6 Dy at 3.38–4.17 Å
   Ga: 3 Ni at 2.46–2.58 Å, 1 Ga at 2.77 Å, 6 Dy at 3.00–3.14 Å
   Ni: 3 Ga at 2.46–2.58 Å, 1 Ni at 2.50 Å, 6 Dy at 2.83–3.46 Å

---

DyP2O2 polymorphs (±7 meV/atom)

A) P1, 82.0 Å³ per formula unit, energy above the lowest 0 meV/atom; a = 6.458 Å, b = 6.884 Å, c = 8.688 Å, α = 102.5 °, β = 111.2 °, γ = 104.4 °
   Dy: 4 to 6 O at 2.15–3.15 Å, 0 to 2 P at 2.83–3.70 Å
   P: 1 to 3 P at 2.16–2.28 Å, 0 to 2 Dy at 2.83–3.70 Å, 0 to 1 O at 1.58–1.65 Å
   O: 2 to 3 Dy at 2.15–3.15 Å, 0 to 1 P at 1.58–1.65 Å

B) P1, 85.3 Å³ per formula unit, energy above the lowest 165 meV/atom; a = 6.197 Å, b = 7.660 Å, c = 8.209 Å, α = 71.1 °, β = 70.5 °, γ = 73.8 °
   Dy: 4 to 5 O at 2.21–2.57 Å, 1 to 2 P at 2.75–2.83 Å
   P: 1 O at 1.60–1.72 Å, 1 to 2 P at 2.11–2.28 Å, 0 to 2 Dy at 2.75–2.83 Å
   O: 1 P at 1.60–1.72 Å, 2 to 3 Dy at 2.21–2.57 Å

---

DyP3O9 polymorphs (±2 kcal/mol)

1) P2_1/m, 186.4 Å³ per formula unit, relative energy 0.0 kcal/mol
   Dy: 6 O at 2.23–2.28 Å
   P: 4 O at 1.48–1.60 Å
   O: 1 to 2 P at 1.48–1.60 Å, 0 to 1 Dy at 2.23–2.28 Å

2) P2_1/c, 187.8 Å³ per formula unit, relative energy 2.3 kcal/mol
   Dy: 6 O at 2.22–2.29 Å
   P: 4 O at 1.48–1.60 Å
   O: 1 to 2 P at 1.48–1.60 Å, 0 to 1 Dy at 2.22–2.29 Å

3) Cc, 188.7 Å³ per formula unit, relative energy 3.6 kcal/mol
   Dy: 6 O at 2.24–2.27 Å
   P: 4 O at 1.48–1.59 Å
   O: 1 to 2 P at 1.48–1.59 Å, 0 to 1 Dy at 2.24–2.27 Å